Solid-state reactions, energies at 0 K (computed, from a machine-learned potential)

As2O5 + TiO2 ⟶ TiAs2O7
Formation energies (kcal/mol): As2O5 -218; TiO2 -227; TiAs2O7 -454.
ΔE = 1×(-454) − 1×(-218) − 1×(-227) = -9 ± 4 kcal/mol

3 Ta2O5 + BaO ⟶ BaTa6O16
Formation energies (kcal/mol): Ta2O5 -495.3; BaO -132.1; BaTa6O16 -1669.8.
ΔE = 1×(-1669.8) − 3×(-495.3) − 1×(-132.1) ≈ -52 ± 9 kcal/mol

KF + ErF3 ⟶ KErF4
Formation energies (kcal/mol): KF -136; ErF3 -408; KErF4 -552.
ΔE = 1×(-552) − 1×(-136) − 1×(-408) = -8 ± 1 kcal/mol

2 Li2O + 3 TiO2 ⟶ Li4Ti3O8
Formation energies (kcal/mol): Li2O -143.6; TiO2 -226.8; Li4Ti3O8 -1003.8.
ΔE = 1×(-1003.8) − 2×(-143.6) − 3×(-226.8) ≈ -36 ± 6 kcal/mol

ZrS2 + SnS ⟶ ZrSnS3
Formation energies (kcal/mol): ZrS2 -121; SnS -24; ZrSnS3 -147.
ΔE = 1×(-147) − 1×(-121) − 1×(-24) = -2 ± 3 kcal/mol

3 ZnS + CoS ⟶ Zn3CoS4
Formation energies (kcal/mol): ZnS -48.3; CoS -19.7; Zn3CoS4 -164.0.
ΔE = 1×(-164.0) − 3×(-48.3) − 1×(-19.7) ≈ 1 ± 4 kcal/mol

---

Crystal structures (±0.03 eV per atom)

AsO2
Space group Pnma (No. 62), 24 atoms in the conventional cell
Cell: a = 8.513 Å, b = 5.224 Å, c = 7.220 Å
As ×4 at 0.2661 0.7500 0.1964; neighbours 3 O at 1.79–1.81 Å
As ×4 at 0.0735 0.7500 0.8266; neighbours 4 O at 1.63–1.71 Å
O ×4 at 0.9092 0.7500 0.9419; neighbours 1 As at 1.63 Å
O ×4 at 0.2474 0.7500 0.9460; neighbours 2 As at 1.71–1.81 Å
O ×8 at 0.5871 0.4954 0.8205; neighbours 2 As at 1.71–1.79 Å
Volume 40.1 Å³ per formula unit, formation energy -4.10 eV per formula unit

As2O5
Space group P2_12_12_1 (No. 19), 28 atoms in the conventional cell
Cell: a = 4.616 Å, b = 8.372 Å, c = 8.644 Å
As ×4 at 0.3875 0.0318 0.2163; neighbours 4 O at 1.66–1.69 Å
As ×4 at 0.3793 0.6529 0.5982; neighbours 6 O at 1.77–1.84 Å
O ×4 at 0.5483 0.5045 0.4745; neighbours 2 As at 1.69–1.82 Å
O ×4 at 0.7156 0.7225 0.2517; neighbours 2 As at 1.69–1.83 Å
O ×4 at 0.4098 0.3181 0.9638; neighbours 2 As at 1.77 Å
O ×4 at 0.6481 0.6127 0.7502; neighbours 2 As at 1.66–1.84 Å
O ×4 at 0.1841 0.4790 0.6729; neighbours 2 As at 1.67–1.83 Å
Volume 83.5 Å³ per formula unit, formation energy -9.46 eV per formula unit

Zn15Pb15As2P8Te5O70
Space group P1 (No. 1), 115 atoms in the conventional cell
Cell: a = 5.179 Å, b = 8.400 Å, c = 36.616 Å, α = 96.59 °, β = 90.00 °, γ = 90.00 °
Zn: neighbours 4 O at 1.93–1.98 Å
Te: neighbours 6 O at 1.91 Å
As: neighbours 4 O at 1.67–1.69 Å
P: neighbours 4 O at 1.52–1.55 Å
Pb: neighbours 8 O at 2.31–3.02 Å
O: neighbours 0 to 1 P at 1.52–1.55 Å, 1 to 3 Pb at 2.31–3.02 Å, 0 to 1 As at 1.67–1.69 Å, 0 to 1 Te at 1.91 Å, 0 to 1 Zn at 1.93–1.98 Å
Volume 1582.4 Å³ per formula unit, formation energy -210.36 eV per formula unit

Pb8As2O13
Space group C2/m (No. 12), 92 atoms in the conventional cell
Cell: a = 10.731 Å, b = 10.360 Å, c = 14.529 Å, β = 98.02 °
As ×4 at 0.1547 0.0000 0.0954; neighbours 4 O at 1.68 Å
As ×4 at 0.5000 0.7548 0.5000; neighbours 4 O at 1.68 Å
Pb ×4 at 0.2558 0.0000 0.5161; neighbours 5 O at 2.18–2.55 Å
Pb ×4 at 0.5696 0.0000 0.7126; neighbours 5 O at 2.19–2.91 Å
Pb ×8 at 0.5877 0.2483 0.9040; neighbours 5 O at 2.21–2.88 Å
Pb ×4 at 0.0724 0.0000 0.7022; neighbours 5 O at 2.25–2.61 Å
Pb ×8 at 0.3109 0.7651 0.7049; neighbours 6 O at 2.19–2.86 Å
Pb ×4 at 0.3270 0.0000 0.8868; neighbours 5 O at 2.27–2.69 Å
O ×8 at 0.4056 0.3657 0.8617; neighbours 1 As at 1.69 Å, 2 Pb at 2.31–2.72 Å
O ×8 at 0.6026 0.3372 0.5698; neighbours 1 As at 1.68 Å, 3 Pb at 2.55–2.86 Å
O ×4 at 0.8613 0.0000 0.0216; neighbours 1 As at 1.68 Å, 3 Pb at 2.57–2.85 Å
O ×8 at 0.1904 0.1423 0.8082; neighbours 4 Pb at 2.21–2.37 Å
O ×4 at 0.3108 0.0000 0.1349; neighbours 1 As at 1.69 Å, 3 Pb at 2.40–2.88 Å
O ×8 at 0.5784 0.1510 0.4321; neighbours 1 As at 1.69 Å, 3 Pb at 2.41–2.91 Å
O ×4 at 0.7303 0.0000 0.3330; neighbours 4 Pb at 2.18–2.52 Å
O ×8 at 0.4720 0.1419 0.7881; neighbours 4 Pb at 2.19–2.69 Å
Volume 399.9 Å³ per formula unit, formation energy -30.65 eV per formula unit

---

Lowest-energy products of mixtures of solids, 0 K

6 As2O5 + 15 Pd → 2 Pd5As + 5 PdAs2O6   -28 ± 18 kcal/mol
CsBr + Pb: no products of lower energy found
Ho2S3 + WS2: no products of lower energy found
Al2S3 + 9 Pt → 2 Pt3Al + 3 PtS   -30 ± 11 kcal/mol

---

As2O3 + 2 Tb ⟶ 2 As + Tb2O3   −12.38 ± 0.14 eV
Tm2Se3 + 2 PbSe2 ⟶ 2 Se + PbSe + PbTm2Se4   −0.11 ± 0.4 eV
CdBr2 + Be ⟶ Cd + BeBr2   −0.51 ± 0.08 eV

---

Solid-state reactions, energies at 0 K

As2O5 + WO2 ⟶ WAs2O7   -0.79 ± 0.17 eV
Li3N + ScN ⟶ Li3ScN2   -0.11 ± 0.2 eV
Tl2Te + Pr2Te3 ⟶ 2 PrTlTe2   -0.19 ± 0.2 eV
3 BaO + Nb2O5 ⟶ Ba3Nb2O8   -4.11 ± 0.2 eV
3 CsI + CdI2 ⟶ Cs3CdI5   -0.20 ± 0.07 eV
V2O5 + 2 UO3 ⟶ V2U2O11   -0.06 ± 0.2 eV
MoCl4 + 2 TlCl ⟶ Tl2MoCl6   -0.86 ± 0.07 eV
3 B2O3 + Li2O ⟶ 2 LiB3O5   -2.48 ± 0.3 eV

---

GAsO4 (P2_1/c), G = Sm, Gd, Ho and Tm (±0.03 eV/atom)

| compound | a (Å) | b (Å) | c (Å) | β (°) | formation energy from the elements (eV/atom) |
| --- | --- | --- | --- | --- | --- |
| SmAsO4 | 6.632 | 7.017 | 8.163 | 126.4 | -2.682 |
| GdAsO4 | 6.605 | 6.970 | 8.108 | 126.5 | -2.683 |
| HoAsO4 | 6.579 | 6.908 | 8.021 | 126.8 | -2.698 |
| TmAsO4 | 6.570 | 6.872 | 7.974 | 127.1 | -2.685 |

---

Lowest-energy products of mixtures of solids, 0 K

5 As2O3 + 3 Sm2O3 ⟶ 4 As + 6 SmAsO4
Formation energies (kcal/mol): As2O3 -159.03; Sm2O3 -434.47; As 0.00; SmAsO4 -374.15.
ΔE = 4×(0.00) + 6×(-374.15) − 5×(-159.03) − 3×(-434.47) ≈ -146 ± 18 kcal/mol

10 MoTe2 + 10 Ti ⟶ 7 Mo + Mo3Te4 + 2 Ti5Te8
Formation energies (kcal/mol): MoTe2 -23.6; Ti 0.0; Mo 0.0; Mo3Te4 -48.3; Ti5Te8 -255.3.
ΔE = 7×(0.0) + 1×(-48.3) + 2×(-255.3) − 10×(-23.6) − 10×(0.0) ≈ -323 ± 40 kcal/mol

3 TlF + Sc ⟶ 3 Tl + ScF3
Formation energies (kcal/mol): TlF -78; Sc 0; Tl 0; ScF3 -395.
ΔE = 3×(0) + 1×(-395) − 3×(-78) − 1×(0) = -161 ± 3 kcal/mol

MnF2 + GeF4: no products of lower energy found

MgF2 + Mn: no products of lower energy found

SbBr3 + SnBr4: no products of lower energy found

2 HI + 2 Li ⟶ H2 + 2 LiI
Formation energies (kcal/mol): HI 0; Li 0; H2 0; LiI -65.
ΔE = 1×(0) + 2×(-65) − 2×(0) − 2×(0) = -130 ± 7 kcal/mol

BaF2 + VF5: no products of lower energy found

---

AsO2 polymorphs (±7 meV/atom)

1) P2_1/c, 43.8 Å³ per formula unit, energy above the lowest 266 meV/atom
   As: 3 to 4 O at 1.70–1.86 Å
   O: 1 to 2 As at 1.70–1.86 Å
2) Pnma, 40.1 Å³ per formula unit, energy above the lowest 0 meV/atom
   As: 3 to 4 O at 1.63–1.81 Å
   O: 1 to 2 As at 1.63–1.81 Å